Crystal structures (computed, ±1.2 kcal/mol per atom)

### EuPd2
Space group Fd-3m (No. 227), 24 atoms in the conventional cell, origin choice 2
Cell: a = 7.729 Å
Eu ×8 at 0.6250 0.6250 0.1250; neighbours 12 Pd at 3.20 Å, 4 Eu at 3.35 Å
Pd ×16 at 0.7500 0.7500 0.5000; neighbours 6 Pd at 2.73 Å, 6 Eu at 3.20 Å
Volume 57.7 Å³ per formula unit, formation energy -50 kcal/mol
Same arrangement of atoms: ZrMn2, LuRh2, HoNi2, CrNi2

### EuPd
Space group Cmcm (No. 63), 8 atoms in the conventional cell
Cell: a = 4.069 Å, b = 11.070 Å, c = 4.443 Å
Eu ×4 at 0.0000 0.6397 0.7500; neighbours 7 Pd at 3.09–3.15 Å, 10 Eu at 3.81–4.44 Å
Pd ×4 at 0.0000 0.9229 0.7500; neighbours 2 Pd at 2.80 Å, 7 Eu at 3.09–3.15 Å
Volume 50.0 Å³ per formula unit, formation energy -30 kcal/mol

### PmEuPd2
Space group Fm-3m (No. 225), 16 atoms in the conventional cell
Cell: a = 7.119 Å
Pm ×4 at 0.5000 0.0000 0.0000; neighbours 8 Pd at 3.08 Å, 6 Eu at 3.56 Å
Eu ×4 at 0.0000 0.0000 0.0000; neighbours 8 Pd at 3.08 Å, 6 Pm at 3.56 Å
Pd ×8 at 0.7500 0.2500 0.2500; neighbours 4 Eu at 3.08 Å, 4 Pm at 3.08 Å
Volume 90.2 Å³ per formula unit, formation energy -66 kcal/mol
Same arrangement of atoms: Be2PtAg, YTmAl2, LaErIn2, PuAu2Zn

### Pd3EuS4
Space group Pm-3n (No. 223), 16 atoms in the conventional cell
Cell: a = 6.645 Å
Eu ×2 at 0.5000 0.5000 0.5000; neighbours 8 S at 2.88 Å
Pd ×6 at 0.7500 0.0000 0.5000; neighbours 4 S at 2.35 Å
S ×8 at 0.7500 0.2500 0.2500; neighbours 3 Pd at 2.35 Å, 2 Eu at 2.88 Å
Volume 146.7 Å³ per formula unit, formation energy -175 kcal/mol
Same arrangement of atoms: CaPd3O4, Pd3HoS4, CdPt3O4, CaPt3O4